# Relaxed crystal structure (computed, from a machine-learned potential, ±0.03 eV/atom)

Rb4MnMo3O12
Space group P31c (No. 159), 40 atoms in the conventional cell
Cell: a = 6.004 Å, c = 23.817 Å
Rb ×2 at 0.6667 0.3333 0.9692
Rb ×2 at 0.6667 0.3333 0.5263
Rb ×2 at 0.3333 0.6667 0.8452
Rb ×2 at 0.3333 0.6667 0.6598
Mn ×2 at 0.0000 0.0000 0.7495
Mo ×2 at 0.0000 0.0000 0.9104
Mo ×2 at 0.0000 0.0000 0.5889
Mo ×2 at 0.6667 0.3333 0.7728
O ×2 at 0.0000 0.0000 0.8348
O ×2 at 0.0000 0.0000 0.6643
O ×6 at 0.6833 0.8466 0.9356
O ×6 at 0.6820 0.8165 0.5651
O ×2 at 0.6667 0.3333 0.8454
O ×6 at 0.6693 0.6166 0.7489
Volume 371.8 Å³ per formula unit, formation energy -2.193 eV/atom